## Relaxed crystal structures (calculated, ±0.05 eV/atom)

Mg2CdIn
Space group I-4m2 (No. 119), 8 atoms in the conventional cell
Cell: a = 4.408 Å, c = 9.052 Å
Mg ×2 at 0.5000 0.0000 0.7500; neighbours 4 Cd at 3.12 Å, 4 In at 3.16 Å, 4 Mg at 3.16 Å
Mg ×2 at 0.5000 0.5000 0.5000; neighbours 4 In at 3.12 Å, 4 Mg at 3.16 Å, 4 Cd at 3.16 Å
Cd ×2 at 0.0000 0.5000 0.7500; neighbours 8 Mg at 3.12–3.16 Å, 4 In at 3.16 Å
In ×2 at 0.0000 0.0000 0.5000; neighbours 8 Mg at 3.12–3.16 Å, 4 Cd at 3.16 Å
Volume 87.9 Å³ per formula unit, formation energy -0.076 eV/atom

Cd3In2N4
Space group C2/c (No. 15), 36 atoms in the conventional cell
Cell: a = 9.570 Å, b = 10.223 Å, c = 5.827 Å, β = 95.98 °
Cd ×8 at 0.6146 0.3504 0.0901; neighbours 3 N at 2.16–2.40 Å
Cd ×4 at 0.5000 0.1520 0.7500; neighbours 4 N at 2.28–2.37 Å
In ×8 at 0.2909 0.8876 0.6292; neighbours 4 N at 2.15–2.22 Å
N ×8 at 0.6019 0.2898 0.4858; neighbours 2 In at 2.16–2.22 Å, 3 Cd at 2.16–2.40 Å
N ×8 at 0.3164 0.9177 0.0005; neighbours 2 In at 2.15–2.17 Å, 2 Cd at 2.16–2.28 Å
Volume 141.7 Å³ per formula unit, formation energy 0.378 eV/atom

NaCd2In
Space group P4/mmm (No. 123), 4 atoms in the conventional cell
Cell: a = 4.549 Å, c = 4.415 Å
Na ×1 at 0.5000 0.5000 0.5000; neighbours 8 Cd at 3.17 Å, 4 In at 3.22 Å
Cd ×2 at 0.5000 0.0000 0.0000; neighbours 4 Na at 3.17 Å, 4 In at 3.17 Å, 4 Cd at 3.22 Å
In ×1 at 0.0000 0.0000 0.5000; neighbours 8 Cd at 3.17 Å, 4 Na at 3.22 Å
Volume 91.4 Å³ per formula unit, formation energy -0.052 eV/atom

NaCdIn2
Space group Pmm2 (No. 25), 4 atoms in the conventional cell
Cell: a = 3.182 Å, b = 5.154 Å, c = 6.051 Å
Na ×1 at 0.0000 0.0000 0.0019; neighbours 2 Na at 3.18 Å, 4 Cd at 3.36 Å, 8 In at 3.37–3.45 Å
Cd ×1 at 0.5000 0.5000 0.2442; neighbours 4 In at 2.94–3.11 Å, 2 Cd at 3.18 Å, 4 Na at 3.36 Å
In ×1 at 0.5000 0.0000 0.4961; neighbours 2 Cd at 2.99 Å, 4 In at 3.02–3.18 Å, 4 Na at 3.39–3.45 Å
In ×1 at 0.5000 0.5000 0.7578; neighbours 2 Cd at 2.94–3.11 Å, 4 In at 3.02–3.18 Å, 4 Na at 3.37 Å
Volume 99.2 Å³ per formula unit, formation energy -0.060 eV/atom

NaCdIn2P3O12
Space group C2/c (No. 15), 76 atoms in the conventional cell
Cell: a = 12.463 Å, b = 12.913 Å, c = 6.557 Å, β = 115.24 °
Na ×4 at 0.5000 0.0000 0.0000; neighbours 6 O at 2.34–2.69 Å
Cd ×4 at 0.5000 0.2377 0.7500; neighbours 6 O at 2.28–2.33 Å
In ×8 at 0.2193 0.8502 0.6301; neighbours 6 O at 2.05–2.26 Å
P ×8 at 0.2437 0.1101 0.6359; neighbours 4 O at 1.52–1.56 Å
P ×4 at 0.5000 0.2124 0.2500; neighbours 4 O at 1.53 Å
O ×8 at 0.4532 0.2819 0.0388; neighbours 1 P at 1.54 Å, 1 In at 2.14 Å, 1 Cd at 2.28 Å
O ×8 at 0.6257 0.1009 0.8154; neighbours 1 P at 1.52 Å, 1 Cd at 2.28 Å, 2 Na at 2.38–2.69 Å
O ×8 at 0.2292 0.1812 0.8152; neighbours 1 P at 1.56 Å, 2 In at 2.16–2.26 Å
O ×8 at 0.5939 0.8603 0.7362; neighbours 1 P at 1.53 Å, 1 In at 2.11 Å, 1 Na at 2.34 Å
O ×8 at 0.8097 0.0057 0.8556; neighbours 1 P at 1.52 Å, 1 In at 2.05 Å
O ×8 at 0.8271 0.8367 0.5946; neighbours 1 P at 1.55 Å, 1 In at 2.13 Å, 1 Cd at 2.33 Å
Volume 238.6 Å³ per formula unit, formation energy -2.369 eV/atom

Nd2CdIn
Space group Fm-3m (No. 225), 16 atoms in the conventional cell
Cell: a = 7.618 Å
Nd ×8 at 0.2500 0.7500 0.2500; neighbours 4 In at 3.30 Å, 4 Cd at 3.30 Å, 6 Nd at 3.81 Å
Cd ×4 at 0.0000 0.5000 0.5000; neighbours 8 Nd at 3.30 Å
In ×4 at 0.5000 0.5000 0.5000; neighbours 8 Nd at 3.30 Å
Volume 110.5 Å³ per formula unit, formation energy -0.507 eV/atom

CdIn2O4
Space group Fd-3m (No. 227), 56 atoms in the conventional cell, origin choice 2
Cell: a = 9.133 Å
Cd ×8 at 0.1250 0.6250 0.6250; neighbours 4 O at 2.18 Å
In ×16 at 0.5000 0.7500 0.7500; neighbours 6 O at 2.17 Å
O ×32 at 0.7370 0.7370 0.7370; neighbours 3 In at 2.17 Å, 1 Cd at 2.18 Å
Volume 95.2 Å³ per formula unit, formation energy -1.777 eV/atom

CdIn2O4
Space group Imma (No. 74), 28 atoms in the conventional cell
Cell: a = 6.339 Å, b = 6.513 Å, c = 9.156 Å
Cd ×4 at 0.7500 0.7500 0.7500; neighbours 6 O at 2.26–2.31 Å
In ×4 at 0.0000 0.2500 0.6342; neighbours 4 O at 2.05–2.09 Å
In ×4 at 0.5000 0.0000 0.5000; neighbours 6 O at 2.14–2.20 Å
O ×8 at 0.7323 0.7500 0.4982; neighbours 3 In at 2.09–2.20 Å, 1 Cd at 2.31 Å
O ×8 at 0.5000 0.9958 0.7334; neighbours 2 In at 2.05–2.14 Å, 2 Cd at 2.26 Å
Volume 94.5 Å³ per formula unit, formation energy -1.699 eV/atom


## Relaxed crystal structures (±5 kJ/mol per atom)

### Pm2CdIn
Space group Fm-3m (No. 225), 16 atoms in the conventional cell
Cell: a = 7.576 Å
Pm ×8 at 0.2500 0.7500 0.2500
Cd ×4 at 0.0000 0.5000 0.0000
In ×4 at 0.0000 0.0000 0.0000
Volume 108.7 Å³ per formula unit, formation energy -196 kJ/mol
Same arrangement of atoms: MgDy2Ga, BeNi2Si, Pm2ZnGa, Gd2RhZn

### CdIn2Se2S2
Space group R3m (No. 160), 21 atoms in the conventional cell
Cell: a = 4.189 Å, c = 34.705 Å
Cd ×3 at 0.0000 0.0000 0.2189
In ×3 at 0.0000 0.0000 0.0015
In ×3 at 0.6667 0.3333 0.1194
Se ×3 at 0.6667 0.3333 0.0421
Se ×3 at 0.0000 0.0000 0.2961
S ×3 at 0.0000 0.0000 0.1276
S ×3 at 0.6667 0.3333 0.1980
Volume 175.8 Å³ per formula unit, formation energy -438 kJ/mol

### CdIn2SeS3
Space group Imm2 (No. 44), 28 atoms in the conventional cell
Cell: a = 7.725 Å, b = 7.732 Å, c = 10.937 Å
Cd ×2 at 0.0000 0.5000 0.8911
Cd ×2 at 0.5000 0.5000 0.6220
In ×4 at 0.5000 0.7523 0.9958
In ×4 at 0.7532 0.5000 0.2492
Se ×4 at 0.5000 0.2619 0.2423
S ×4 at 0.2745 0.5000 0.0109
S ×4 at 0.0000 0.7309 0.2573
S ×4 at 0.2300 0.5000 0.4879
Volume 163.3 Å³ per formula unit, formation energy -514 kJ/mol

### CdIn2Se4
Space group I-4 (No. 82), 14 atoms in the conventional cell
Cell: a = 5.832 Å, c = 11.471 Å
Cd ×2 at 0.5000 0.5000 0.0000
In ×2 at 0.5000 0.5000 0.5000
In ×2 at 0.0000 0.5000 0.2500
Se ×8 at 0.2769 0.7685 0.3617
Volume 195.1 Å³ per formula unit, formation energy -485 kJ/mol
Same arrangement of atoms: CoGa2S4, MnIn2Te4, HgAl2Te4, CdIn2Te4

### CdIn2Se4
Space group I-42m (No. 121), 14 atoms in the conventional cell
Cell: a = 5.739 Å, c = 11.752 Å
Cd ×2 at 0.0000 0.0000 0.0000
In ×4 at 0.5000 0.0000 0.7500
Se ×8 at 0.7789 0.2211 0.6150
Volume 193.5 Å³ per formula unit, formation energy -484 kJ/mol
Same arrangement of atoms: Cu2SnSe4, Cu2GeSe4, HgGa2Te4, MnAl2Te4

### CdIn2Se4
Space group Fd-3m (No. 227), 56 atoms in the conventional cell, origin choice 2
Cell: a = 11.303 Å
Cd ×8 at 0.3750 0.8750 0.8750
In ×16 at 0.0000 0.2500 0.2500
Se ×32 at 0.7408 0.7408 0.2408
Volume 180.5 Å³ per formula unit, formation energy -467 kJ/mol
Same arrangement of atoms: CuCr2Se4, LiV2S4, ZnFe2S4, ZnIn2O4

### CdIn2Se4
Space group I-4m2 (No. 119), 14 atoms in the conventional cell
Cell: a = 5.626 Å, c = 10.801 Å
Cd ×2 at 0.5000 0.0000 0.2500
In ×2 at 0.0000 0.5000 0.2500
In ×2 at 0.0000 0.0000 0.0000
Se ×4 at 0.0000 0.0000 0.2426
Se ×4 at 0.0000 0.5000 0.4912
Volume 170.9 Å³ per formula unit, formation energy -343 kJ/mol
Same arrangement of atoms: HgIn2Te4

### Cd9In20Se40
Space group C2 (No. 5), 138 atoms in the conventional cell
Cell: a = 18.059 Å, b = 23.585 Å, c = 12.751 Å, β = 134.77 °
Cd ×4 at 0.8995 0.3716 0.2012
Cd ×4 at 0.3029 0.3720 0.3982
Cd ×2 at 0.0000 0.1283 0.0000
Cd ×4 at 0.3964 0.1262 0.1964
Cd ×4 at 0.8017 0.1260 0.4026
In ×4 at 0.2045 0.0030 0.1162
In ×4 at 0.0992 0.4991 0.2973
In ×4 at 0.1028 0.2502 0.3045
In ×2 at 0.5000 0.4970 0.5000
In ×2 at 0.5000 0.2505 0.5000
In ×2 at 0.0000 0.4985 0.5000
In ×4 at 0.7993 0.2506 0.9014
In ×4 at 0.8905 0.0030 0.6949
In ×4 at 0.3024 0.2505 0.8945
In ×4 at 0.7988 0.4982 0.9010
In ×4 at 0.5993 0.2511 0.2917
In ×2 at 0.0000 0.2486 0.5000
Se ×4 at 0.9447 0.1838 0.1142
Se ×4 at 0.2457 0.4316 0.5080
Se ×4 at 0.1722 0.0751 0.2310
Se ×4 at 0.5297 0.4380 0.9406
Se ×4 at 0.4682 0.3169 0.6258
Se ×4 at 0.3434 0.1833 0.3121
Se ×4 at 0.6421 0.4308 0.7158
Se ×4 at 0.7308 0.3168 0.9782
Se ×4 at 0.5621 0.0663 0.4159
Se ×4 at 0.9542 0.4313 0.0897
Se ×4 at 0.8677 0.3175 0.8240
Se ×4 at 0.7416 0.1830 0.5085
Se ×4 at 0.9668 0.0645 0.6237
Se ×4 at 0.1442 0.1817 0.7128
Se ×4 at 0.2297 0.0648 0.9780
Se ×4 at 0.4544 0.1810 0.0869
Se ×4 at 0.3627 0.0663 0.8201
Se ×4 at 0.6561 0.3200 0.2086
Se ×4 at 0.8434 0.4312 0.3122
Se ×4 at 0.9307 0.3175 0.5728
Volume 1928.0 Å³ per formula unit, formation energy -4553 kJ/mol